# J2Ir3Al9 (Cmcm), J = Ce, Nd, Sm, Dy, Ho, Tm and Lu (computed, ±5 kJ/mol per atom)

| compound | a (Å) | b (Å) | c (Å) | volume per formula unit (Å³) | J–Al distance (Å) | formation energy (kJ/mol) |
| --- | --- | --- | --- | --- | --- | --- |
| Ce2Ir3Al9 | 13.069 | 7.627 | 9.461 | 235.8 | 3.06 | -1207 |
| Nd2Ir3Al9 | 13.016 | 7.607 | 9.506 | 235.3 | 3.06 | -1195 |
| Sm2Ir3Al9 | 12.982 | 7.581 | 9.472 | 233.0 | 3.04 | -1201 |
| Dy2Ir3Al9 | 12.933 | 7.543 | 9.390 | 229.0 | 3.02 | -1208 |
| Ho2Ir3Al9 | 12.922 | 7.535 | 9.376 | 228.2 | 3.01 | -1207 |
| Tm2Ir3Al9 | 12.900 | 7.521 | 9.352 | 226.8 | 3.00 | -1188 |
| Lu2Ir3Al9 | 12.866 | 7.507 | 9.325 | 225.2 | 2.99 | -1168 |

* * *

# A2Mo2C3 (C2/m), A = Sm, Ho, Tm and Lu (±0.05 eV/atom)

compound  a (Å)   b (Å)  c (Å)  β (°)  volume per formula unit (Å³)  A–C distance (Å)  formation energy from the elements (eV/atom)
Sm2Mo2C3  11.386  3.394  5.754  105.8  107.0                         2.50              -0.325
Ho2Mo2C3  11.295  3.342  5.626  107.7  101.1                         2.40              -0.406
Tm2Mo2C3  11.257  3.325  5.589  108.5  99.2                          2.36              -0.416
Lu2Mo2C3  11.221  3.317  5.557  109.2  97.7                          2.34              -0.408